## Crystal structure (computed, from a machine-learned potential, ±0.03 eV/atom)

Rb4MgSe4O14
Space group P1 (No. 1), 23 atoms in the conventional cell
Cell: a = 7.306 Å, b = 7.322 Å, c = 9.044 Å, α = 100.05 °, β = 108.08 °, γ = 93.13 °
Rb ×1 at 0.9361 0.6280 0.3933
Rb ×1 at 0.5878 0.8589 0.6470
Rb ×1 at 0.1812 0.2626 0.8233
Rb ×1 at 0.3310 0.1652 0.2741
Mg ×1 at 0.4794 0.7661 0.9703
Se ×1 at 0.3946 0.6449 0.2634
Se ×1 at 0.0874 0.7770 0.8369
Se ×1 at 0.6780 0.3894 0.7775
Se ×1 at 0.7435 0.1881 0.0655
O ×1 at 0.2307 0.5016 0.1205
O ×1 at 0.2647 0.9382 0.9729
O ×1 at 0.6485 0.5867 0.8742
O ×1 at 0.6900 0.9679 0.9817
O ×1 at 0.5525 0.7445 0.1939
O ×1 at 0.2500 0.6447 0.7796
O ×1 at 0.4861 0.2427 0.6911
O ×1 at 0.5629 0.2963 0.0786
O ×1 at 0.5228 0.5405 0.3997
O ×1 at 0.9925 0.8829 0.6859
O ×1 at 0.8181 0.4084 0.6745
O ×1 at 0.9306 0.2273 0.2218
O ×1 at 0.2951 0.8090 0.3483
O ×1 at 0.8281 0.2792 0.9259
Volume 449.9 Å³ per formula unit, formation energy -1.479 eV/atom